# Solid-state reactions, energies at 0 K (calculated)

In2Se3 + 2 BaSe -> Ba2In2Se5   -0.71 ± 0.3 eV
5 Ga2O3 + 3 Eu2O3 -> 2 Eu3Ga5O12   -2.78 ± 0.7 eV
2 SrCl2 + TlCl -> TlSr2Cl5   -0.09 ± 0.06 eV
3 TiO2 + H2O -> Ti3H2O7   0.60 ± 0.4 eV
2 P2O5 + MoO2 -> MoP4O12   -0.71 ± 0.3 eV
4 MoO3 + Cs2O -> Cs2Mo4O13   -5.47 ± 0.3 eV

* * *

CsBr + PbBr2 = CsPbBr3   -17 ± 4 kJ/mol
CsBr + SrBr2 = CsSrBr3   -8 ± 4 kJ/mol
SnS2 + GeS = SnGeS3   -23 ± 11 kJ/mol
MgSe + Tm2Se3 = MgTm2Se4   -7 ± 20 kJ/mol
Hf3N4 + Mg3N2 = 3 MgHfN2   -244 ± 40 kJ/mol
Ga2S3 + 2 BaS = Ba2Ga2S5   -96 ± 20 kJ/mol
FeS + 2 Ho2S3 = Ho4FeS7   26 ± 30 kJ/mol
2 Na2O + MnO = Na4MnO3   0 ± 13 kJ/mol
2 FeF3 + 3 CsF = Cs3Fe2F9   -209 ± 10 kJ/mol
3 CdSe + Rb2Se = Rb2Cd3Se4   -83 ± 30 kJ/mol

* * *

2 SrO + TcO2 ⟶ Sr2TcO4   -27 ± 3 kcal/mol
HfCl4 + FeCl2 ⟶ FeHfCl6   -3 ± 1.3 kcal/mol
Sb2S3 + 4 La2S3 ⟶ La8Sb2S15   -6 ± 13 kcal/mol

* * *

PtF4 + DyF3 -> DyPtF7   -0.68 ± 0.07 eV
3 TlI + BiI3 -> Tl3BiI6   -0.13 ± 0.07 eV
SrO + Bi2O3 -> SrBi2O4   -0.68 ± 0.12 eV
GaN + AlN -> AlGaN2   0.04 ± 0.14 eV
In2S3 + 2 Cs2S -> Cs4In2S5   -2.73 ± 0.3 eV
2 B2O3 + Rb2O -> Rb2B4O7   -4.66 ± 0.2 eV